# Crystal structures (calculated, ±0.03 eV per atom)

MgMn2O4
Space group P2_1/c (No. 14), 28 atoms in the conventional cell
Cell: a = 3.238 Å, b = 8.878 Å, c = 10.578 Å, β = 94.61 °
Mg ×4 at 0.8453 0.7943 0.3559; neighbours 5 O at 2.01–2.17 Å
Mn ×4 at 0.6151 0.5818 0.1170; neighbours 5 O at 1.86–2.09 Å
Mn ×4 at 0.1796 0.4544 0.3875; neighbours 5 O at 1.89–2.28 Å
O ×4 at 0.2337 0.0920 0.0649; neighbours 3 Mn at 1.91–2.28 Å, 1 Mg at 2.01 Å
O ×4 at 0.1088 0.9783 0.7174; neighbours 3 Mn at 1.89–2.09 Å, 1 Mg at 2.17 Å
O ×4 at 0.6320 0.3775 0.0517; neighbours 2 Mn at 1.93 Å, 2 Mg at 2.02 Å
O ×4 at 0.4116 0.2216 0.8226; neighbours 2 Mn at 1.86–1.89 Å, 1 Mg at 2.01 Å
Volume 75.8 Å³ per formula unit, formation energy -16.13 eV per formula unit

Li4CoFe3P4O16
Space group Pm (No. 6), 28 atoms in the conventional cell
Cell: a = 4.662 Å, b = 5.948 Å, c = 10.214 Å, β = 90.03 °
Li ×2 at 0.0002 0.2505 0.0012; neighbours 6 O at 2.06–2.17 Å
Li ×2 at 0.4999 0.7500 0.4986; neighbours 6 O at 2.06–2.16 Å
Fe ×1 at 0.5262 0.0000 0.7801; neighbours 6 O at 2.05–2.23 Å
Fe ×1 at 0.4733 0.5000 0.2202; neighbours 6 O at 2.05–2.22 Å
Fe ×1 at 0.0263 0.5000 0.7186; neighbours 6 O at 2.05–2.23 Å
Co ×1 at 0.9793 0.0000 0.2799; neighbours 6 O at 2.06–2.19 Å
P ×1 at 0.9158 0.5000 0.4058; neighbours 4 O at 1.52–1.55 Å
P ×1 at 0.5829 0.5000 0.9063; neighbours 4 O at 1.52–1.55 Å
P ×1 at 0.4182 0.0000 0.0951; neighbours 4 O at 1.52–1.55 Å
P ×1 at 0.0824 0.0000 0.5922; neighbours 4 O at 1.52–1.55 Å
O ×1 at 0.7901 0.5000 0.5449; neighbours 1 P at 1.54 Å, 2 Li at 2.06 Å, 1 Fe at 2.09 Å
O ×2 at 0.7815 0.2943 0.3347; neighbours 1 P at 1.55 Å, 1 Co at 2.06 Å, 1 Li at 2.14 Å, 1 Fe at 2.22 Å
O ×1 at 0.7568 0.0000 0.5946; neighbours 1 P at 1.52 Å, 2 Li at 2.15 Å, 1 Fe at 2.18 Å
O ×1 at 0.7437 0.0000 0.0986; neighbours 1 P at 1.52 Å, 1 Co at 2.15 Å, 2 Li at 2.15 Å
O ×2 at 0.7174 0.2950 0.8350; neighbours 1 P at 1.55 Å, 2 Fe at 2.05–2.23 Å, 1 Li at 2.17 Å
O ×1 at 0.7085 0.5000 0.0454; neighbours 1 P at 1.54 Å, 2 Li at 2.06 Å, 1 Fe at 2.10 Å
O ×1 at 0.2940 0.0000 0.9560; neighbours 1 P at 1.53 Å, 2 Li at 2.08 Å, 1 Fe at 2.10 Å
O ×2 at 0.2815 0.7959 0.1667; neighbours 1 P at 1.55 Å, 1 Fe at 2.05 Å, 1 Li at 2.16 Å, 1 Co at 2.19 Å
O ×1 at 0.2572 0.5000 0.9045; neighbours 1 P at 1.52 Å, 2 Li at 2.15 Å, 1 Fe at 2.18 Å
O ×1 at 0.2415 0.5000 0.4044; neighbours 1 P at 1.52 Å, 2 Li at 2.14 Å, 1 Fe at 2.17 Å
O ×2 at 0.2174 0.7954 0.6640; neighbours 1 P at 1.55 Å, 2 Fe at 2.05–2.23 Å, 1 Li at 2.16 Å
O ×1 at 0.2078 0.0000 0.4532; neighbours 1 P at 1.54 Å, 1 Co at 2.07 Å, 2 Li at 2.07 Å
Volume 283.2 Å³ per formula unit, formation energy -66.27 eV per formula unit

In2WO6
Space group P2_12_12_1 (No. 19), 36 atoms in the conventional cell
Cell: a = 4.798 Å, b = 8.825 Å, c = 10.302 Å
In ×4 at 0.4980 0.8570 0.5948; neighbours 6 O at 2.05–2.24 Å
In ×4 at 0.4953 0.8159 0.1520; neighbours 6 O at 2.12–2.36 Å
W ×4 at 0.5001 0.4941 0.6269; neighbours 6 O at 1.88–1.95 Å
O ×4 at 0.7239 0.1566 0.9435; neighbours 1 W at 1.93 Å, 2 In at 2.05–2.10 Å
O ×4 at 0.7221 0.0073 0.7184; neighbours 1 W at 1.92 Å, 2 In at 2.13–2.18 Å
O ×4 at 0.7680 0.3368 0.1826; neighbours 1 W at 1.95 Å, 2 In at 2.13–2.24 Å
O ×4 at 0.7306 0.3563 0.7162; neighbours 1 W at 1.88 Å, 2 In at 2.12–2.24 Å
O ×4 at 0.7259 0.8461 0.9517; neighbours 1 W at 1.88 Å, 2 In at 2.20–2.36 Å
O ×4 at 0.7878 0.5199 0.9685; neighbours 1 W at 1.93 Å, 2 In at 2.09–2.15 Å
Volume 109.1 Å³ per formula unit, formation energy -18.35 eV per formula unit

RbEuAsS3
Space group P2_1/c (No. 14), 24 atoms in the conventional cell
Cell: a = 9.096 Å, b = 8.402 Å, c = 8.640 Å, β = 106.63 °
Rb ×4 at 0.5931 0.9231 0.7185; neighbours 8 S at 3.28–3.90 Å
Eu ×4 at 0.0751 0.7153 0.0347; neighbours 8 S at 2.96–3.37 Å
As ×4 at 0.2328 0.0458 0.8546; neighbours 3 S at 2.23–2.27 Å
S ×4 at 0.0219 0.4878 0.7176; neighbours 1 As at 2.27 Å, 4 Eu at 3.06–3.26 Å, 1 Rb at 3.43 Å
S ×4 at 0.2496 0.4060 0.1064; neighbours 1 As at 2.23 Å, 2 Eu at 3.02–3.03 Å, 3 Rb at 3.28–3.50 Å
S ×4 at 0.6684 0.1986 0.0962; neighbours 1 As at 2.23 Å, 2 Eu at 2.96–3.37 Å, 4 Rb at 3.38–3.90 Å
Volume 158.2 Å³ per formula unit, formation energy -8.18 eV per formula unit

Rb2CaV2O7
Space group P2_1/c (No. 14), 48 atoms in the conventional cell
Cell: a = 10.274 Å, b = 5.939 Å, c = 14.863 Å, β = 116.34 °
Rb ×4 at 0.5294 0.7687 0.6746; neighbours 11 O at 2.91–3.65 Å
Rb ×4 at 0.0023 0.7194 0.3706; neighbours 10 O at 2.93–3.26 Å
Ca ×4 at 0.2723 0.2370 0.5231; neighbours 6 O at 2.32–2.39 Å
V ×4 at 0.1609 0.7320 0.1403; neighbours 4 O at 1.68–1.82 Å
V ×4 at 0.3289 0.7261 0.3779; neighbours 4 O at 1.67–1.82 Å
O ×4 at 0.8218 0.1784 0.7381; neighbours 2 V at 1.82 Å, 3 Rb at 2.97–3.65 Å
O ×4 at 0.2287 0.9396 0.0964; neighbours 1 V at 1.68 Å, 1 Ca at 2.35 Å, 4 Rb at 3.04–3.64 Å
O ×4 at 0.5163 0.2705 0.6361; neighbours 1 V at 1.69 Å, 1 Ca at 2.33 Å, 3 Rb at 3.01–3.05 Å
O ×4 at 0.3330 0.9068 0.4657; neighbours 1 V at 1.67 Å, 1 Ca at 2.33 Å, 3 Rb at 2.97–3.56 Å
O ×4 at 0.2482 0.4858 0.1485; neighbours 1 V at 1.69 Å, 1 Ca at 2.39 Å, 3 Rb at 2.93–3.10 Å
O ×4 at 0.2908 0.4630 0.4021; neighbours 1 V at 1.69 Å, 1 Ca at 2.32 Å, 2 Rb at 2.91–3.18 Å
O ×4 at 0.0188 0.2974 0.9332; neighbours 1 V at 1.69 Å, 1 Ca at 2.35 Å, 3 Rb at 3.00–3.19 Å
Volume 203.2 Å³ per formula unit, formation energy -31.98 eV per formula unit

BaSrMgFe4O8
Space group P312 (No. 149), 15 atoms in the conventional cell
Cell: a = 5.415 Å, c = 8.409 Å
Ba ×1 at 0.6667 0.3333 0.0000; neighbours 12 O at 3.13–3.37 Å
Sr ×1 at 0.6667 0.3333 0.5000; neighbours 6 O at 2.46 Å
Mg ×1 at 0.3333 0.6667 0.5000; neighbours 6 O at 2.19 Å
Fe ×2 at 0.3333 0.6667 0.2110; neighbours 4 O at 1.77–1.88 Å
Fe ×2 at 0.0000 0.0000 0.7651; neighbours 4 O at 1.97–1.99 Å
O ×6 at 0.0431 0.6836 0.6745; neighbours 2 Fe at 1.88–1.99 Å, 1 Mg at 2.19 Å, 1 Sr at 2.46 Å, 1 Ba at 3.37 Å
O ×1 at 0.0000 0.0000 0.0000; neighbours 2 Fe at 1.97 Å, 3 Ba at 3.13 Å
O ×1 at 0.3333 0.6667 0.0000; neighbours 2 Fe at 1.77 Å, 3 Ba at 3.13 Å
Volume 213.5 Å³ per formula unit, formation energy -29.93 eV per formula unit

# Crystal structures (±1.2 kcal/mol per atom)

Na22S10Cl3O40
Space group P1 (No. 1), 150 atoms in the conventional cell
Cell: a = 13.719 Å, b = 13.747 Å, c = 13.749 Å, α = 109.38 °, β = 109.78 °, γ = 109.18 °
Na: neighbours 5 to 8 O at 2.21–3.04 Å, 0 to 1 Cl at 2.70–2.83 Å
S: neighbours 4 O at 1.44–1.51 Å
Cl: neighbours 6 Na at 2.70–2.83 Å
O: neighbours 1 S at 1.44–1.51 Å, 1 to 4 Na at 2.21–3.04 Å
Volume 998.8 Å³ per formula unit, formation energy -3521 kcal/mol

KBa2Fe6As6
Space group C2/m (No. 12), 30 atoms in the conventional cell
Cell: a = 16.519 Å, b = 5.503 Å, c = 7.159 Å, β = 112.63 °
K ×2 at 0.0000 0.0000 0.0000; neighbours 8 As at 3.36 Å, 8 Fe at 3.83 Å, 4 Ba at 3.84 Å
Ba ×4 at 0.3380 0.0000 0.0003; neighbours 8 As at 3.30–3.41 Å, 8 Fe at 3.81–3.86 Å, 2 K at 3.84 Å, 3 Ba at 4.00–5.35 Å
Fe ×8 at 0.3329 0.7496 0.4998; neighbours 4 As at 2.38 Å, 4 Fe at 2.74–2.76 Å, 3 Ba at 3.81–3.86 Å, 1 K at 3.84 Å
Fe ×4 at 0.0000 0.7509 0.5000; neighbours 4 As at 2.39 Å, 4 Fe at 2.74–2.76 Å, 2 Ba at 3.81 Å, 2 K at 3.83 Å
As ×4 at 0.2848 0.5000 0.7106; neighbours 4 Fe at 2.39 Å, 3 Ba at 3.35–3.41 Å, 1 K at 3.36 Å
As ×4 at 0.1189 0.0000 0.7097; neighbours 4 Fe at 2.38 Å, 3 Ba at 3.35–3.41 Å, 1 K at 3.36 Å
As ×4 at 0.4510 0.0000 0.7075; neighbours 4 Fe at 2.38 Å, 2 Ba at 3.30 Å, 2 K at 3.36 Å
Volume 300.3 Å³ per formula unit, formation energy -183 kcal/mol